## Crystal structure (computed, ±0.03 eV/atom)

ErCO4
Space group P-6 (No. 174), 108 atoms in the conventional cell
Cell: a = 11.947 Å, c = 9.377 Å
Er ×6 at 0.1015 0.5479 0.2403; neighbours 10 O at 2.32–3.02 Å
Er ×6 at 0.7691 0.8824 0.2569; neighbours 10 O at 2.33–3.06 Å
Er ×6 at 0.7867 0.5649 0.2561; neighbours 10 O at 2.32–3.06 Å
C ×3 at 0.8234 0.0189 0.0000; neighbours 3 O at 1.27–1.29 Å
C ×3 at 0.2238 0.4615 0.0000; neighbours 3 O at 1.28 Å
C ×3 at 0.8633 0.5035 0.0000; neighbours 3 O at 1.27 Å
C ×3 at 0.9062 0.7941 0.5000; neighbours 3 O at 1.28 Å
C ×3 at 0.5601 0.4327 0.5000; neighbours 3 O at 1.28 Å
C ×3 at 0.1536 0.4669 0.5000; neighbours 3 O at 1.27 Å
O ×3 at 0.8187 0.9085 0.0000; neighbours 1 C at 1.29 Å, 2 Er at 2.46 Å
O ×6 at 0.8235 0.0687 0.1202; neighbours 1 C at 1.27 Å, 2 Er at 2.36–2.42 Å
O ×3 at 0.1628 0.5247 0.0000; neighbours 1 C at 1.29 Å, 2 Er at 2.43 Å
O ×6 at 0.1770 0.7464 0.1190; neighbours 1 C at 1.28 Å, 3 Er at 2.37–3.02 Å
O ×3 at 0.7588 0.5092 0.0000; neighbours 1 C at 1.28 Å, 2 Er at 2.47 Å
O ×6 at 0.9139 0.5034 0.1194; neighbours 1 C at 1.27 Å, 2 Er at 2.32–2.37 Å
O ×3 at 0.8318 0.9702 0.5000; neighbours 1 C at 1.28 Å, 2 Er at 2.46 Å
O ×6 at 0.8445 0.7602 0.3817; neighbours 1 C at 1.28 Å, 3 Er at 2.37–3.06 Å
O ×3 at 0.8132 0.5049 0.5000; neighbours 1 C at 1.29 Å, 2 Er at 2.46 Å
O ×6 at 0.5918 0.4937 0.3811; neighbours 1 C at 1.28 Å, 3 Er at 2.35–3.06 Å
O ×3 at 0.1503 0.5729 0.5000; neighbours 1 C at 1.29 Å, 2 Er at 2.49 Å
O ×6 at 0.1537 0.4163 0.3806; neighbours 1 C at 1.27 Å, 2 Er at 2.33–2.36 Å
O ×2 at 0.3333 0.6667 0.2541; neighbours 3 Er at 2.40 Å
O ×2 at 0.0000 0.0000 0.2495; neighbours 3 Er at 2.39 Å
O ×2 at 0.6667 0.3333 0.2472; neighbours 3 Er at 2.40 Å
O ×6 at 0.6597 0.9915 0.3146; neighbours 3 Er at 2.32–2.36 Å
O ×6 at 0.6735 0.6662 0.1862; neighbours 3 Er at 2.32–2.35 Å
Volume 64.4 Å³ per formula unit, formation energy −2.326 eV/atom